Crystal structures (computed, ±0.05 eV per atom)

### AgCu2HSe2O10
Space group Cm (No. 8), 32 atoms in the conventional cell
Cell: a = 9.070 Å, b = 6.021 Å, c = 7.915 Å, β = 119.55 °
Cu ×4; neighbours 6 O at 1.80–2.34 Å
Ag ×2; neighbours 4 O at 2.53–2.56 Å
H ×2; neighbours 1 O at 0.99 Å
Se ×2; neighbours 4 O at 1.60–1.68 Å
Se ×2; neighbours 4 O at 1.60–1.68 Å
O ×2; neighbours 2 Cu at 1.80 Å
O ×2; neighbours 1 H at 0.99 Å, 2 Cu at 1.86 Å
O ×4; neighbours 1 Se at 1.68 Å, 1 Cu at 1.88 Å, 1 Ag at 2.53 Å
O ×4; neighbours 1 Se at 1.68 Å, 1 Cu at 1.87 Å, 1 Ag at 2.56 Å
O ×2; neighbours 1 Se at 1.63 Å, 2 Cu at 2.31 Å
O ×2; neighbours 1 Se at 1.63 Å, 2 Cu at 2.34 Å
O ×2; neighbours 1 Se at 1.60 Å
O ×2; neighbours 1 Se at 1.60 Å
Volume 188.0 Å³ per formula unit, formation energy -10.31 eV per formula unit

---

### Ca6Nd6Mn11CrO36
Space group P1 (No. 1), 60 atoms in the conventional cell
Cell: a = 5.336 Å, b = 5.384 Å, c = 22.721 Å, α = 90.04 °, β = 90.08 °, γ = 90.00 °
Ca ×1; neighbours 10 O at 2.33–3.05 Å
Ca ×1; neighbours 10 O at 2.34–3.03 Å
Ca ×1; neighbours 10 O at 2.33–3.05 Å
Ca ×1; neighbours 10 O at 2.32–3.05 Å
Ca ×1; neighbours 10 O at 2.34–3.03 Å
Ca ×1; neighbours 10 O at 2.34–3.04 Å
Nd ×1; neighbours 12 O at 2.35–3.19 Å
Nd ×1; neighbours 12 O at 2.34–3.31 Å
Nd ×1; neighbours 12 O at 2.33–3.33 Å
Nd ×1; neighbours 12 O at 2.34–3.33 Å
Nd ×1; neighbours 12 O at 2.35–3.19 Å
Nd ×1; neighbours 12 O at 2.33–3.31 Å
Mn ×1; neighbours 6 O at 1.92–1.94 Å
Mn ×1; neighbours 6 O at 1.88–1.97 Å
Mn ×1; neighbours 6 O at 1.88–1.97 Å
Mn ×1; neighbours 6 O at 1.92–1.95 Å
Mn ×1; neighbours 6 O at 1.86–2.01 Å
Mn ×1; neighbours 6 O at 1.86–2.01 Å
Mn ×1; neighbours 6 O at 1.91–1.95 Å
Mn ×1; neighbours 6 O at 1.92–1.94 Å
Mn ×1; neighbours 6 O at 1.90–1.94 Å
Mn ×1; neighbours 6 O at 1.90–1.94 Å
Mn ×1; neighbours 6 O at 1.92–2.05 Å
Cr ×1; neighbours 6 O at 1.97 Å
O ×1; neighbours 2 Mn at 1.92 Å, 2 Nd at 2.35–3.02 Å, 2 Ca at 2.43–3.01 Å
O ×1; neighbours 2 Mn at 1.88–1.90 Å, 4 Ca at 2.32–3.05 Å
O ×1; neighbours 2 Mn at 1.94–2.05 Å, 4 Nd at 2.34–3.03 Å
O ×1; neighbours 2 Mn at 1.93 Å, 2 Nd at 2.37–3.19 Å, 2 Ca at 2.58–2.65 Å
O ×1; neighbours 2 Mn at 1.93 Å, 3 Ca at 2.34–2.61 Å, 1 Nd at 3.17 Å
O ×1; neighbours 2 Mn at 1.94 Å, 1 Nd at 2.36 Å, 2 Ca at 2.54–2.59 Å
O ×1; neighbours 2 Mn at 1.92 Å, 2 Ca at 2.38–2.65 Å, 2 Nd at 2.57–3.22 Å
O ×1; neighbours 2 Mn at 1.96 Å, 2 Nd at 2.34–2.50 Å, 1 Ca at 2.72 Å
O ×1; neighbours 1 Mn at 1.93 Å, 1 Cr at 1.97 Å, 4 Nd at 2.39–3.33 Å
O ×1; neighbours 2 Mn at 1.94 Å, 2 Ca at 2.35–2.62 Å, 1 Nd at 2.51 Å
O ×1; neighbours 2 Mn at 1.93 Å, 2 Ca at 2.35–2.55 Å, 1 Nd at 2.59 Å
O ×1; neighbours 1 Mn at 1.92 Å, 1 Cr at 1.97 Å, 4 Nd at 2.38–3.31 Å
O ×1; neighbours 2 Mn at 1.94 Å, 1 Ca at 2.38 Å, 2 Nd at 2.57–2.64 Å
O ×1; neighbours 2 Mn at 1.92 Å, 2 Ca at 2.38–2.67 Å, 2 Nd at 2.56–3.22 Å
O ×1; neighbours 2 Mn at 1.96 Å, 2 Nd at 2.33–2.49 Å, 1 Ca at 2.76 Å
O ×1; neighbours 2 Mn at 1.92–1.93 Å, 2 Ca at 2.34–3.03 Å, 2 Nd at 2.45–3.00 Å
O ×1; neighbours 2 Mn at 1.86–1.91 Å, 4 Ca at 2.34–3.05 Å
O ×1; neighbours 1 Cr at 1.97 Å, 1 Mn at 2.01 Å, 4 Nd at 2.34–3.03 Å
O ×1; neighbours 2 Mn at 1.92–1.93 Å, 2 Nd at 2.35–3.02 Å, 2 Ca at 2.43–3.01 Å
O ×1; neighbours 2 Mn at 1.86–1.92 Å, 4 Ca at 2.33–3.04 Å
O ×1; neighbours 1 Cr at 1.97 Å, 1 Mn at 2.01 Å, 4 Nd at 2.34–3.03 Å
O ×1; neighbours 2 Mn at 1.93 Å, 2 Nd at 2.37–3.19 Å, 2 Ca at 2.58–2.65 Å
O ×1; neighbours 2 Mn at 1.96–1.97 Å, 2 Nd at 2.34–2.50 Å, 1 Ca at 2.73 Å
O ×1; neighbours 2 Mn at 1.92 Å, 2 Ca at 2.38–2.65 Å, 2 Nd at 2.56–3.22 Å
O ×1; neighbours 2 Mn at 1.94 Å, 1 Nd at 2.36 Å, 2 Ca at 2.54–2.59 Å
O ×1; neighbours 1 Mn at 1.92 Å, 1 Cr at 1.97 Å, 4 Nd at 2.38–3.31 Å
O ×1; neighbours 2 Mn at 1.93 Å, 3 Ca at 2.34–2.61 Å, 1 Nd at 3.17 Å
O ×1; neighbours 2 Mn at 1.94 Å, 2 Ca at 2.35–2.63 Å, 1 Nd at 2.51 Å
O ×1; neighbours 2 Mn at 1.94 Å, 1 Ca at 2.38 Å, 2 Nd at 2.57–2.64 Å
O ×1; neighbours 1 Mn at 1.93 Å, 1 Cr at 1.97 Å, 4 Nd at 2.39–3.33 Å
O ×1; neighbours 2 Mn at 1.93 Å, 2 Ca at 2.35–2.55 Å, 1 Nd at 2.59 Å
O ×1; neighbours 2 Mn at 1.96 Å, 2 Nd at 2.33–2.49 Å, 1 Ca at 2.75 Å
O ×1; neighbours 2 Mn at 1.92 Å, 2 Ca at 2.38–2.67 Å, 2 Nd at 2.56–3.21 Å
O ×1; neighbours 2 Mn at 1.92–1.93 Å, 2 Ca at 2.34–3.03 Å, 2 Nd at 2.45–3.00 Å
O ×1; neighbours 2 Mn at 1.88–1.90 Å, 4 Ca at 2.33–3.05 Å
O ×1; neighbours 2 Mn at 1.94–2.05 Å, 4 Nd at 2.34–3.03 Å
Volume 652.8 Å³ per formula unit, formation energy -168.04 eV per formula unit

---

### Er2Ni7
Space group P6_3/mmc (No. 194), 36 atoms in the conventional cell
Cell: a = 4.894 Å, c = 23.928 Å
Er ×4; neighbours 12 Ni at 2.79–3.07 Å, 4 Er at 3.15–3.47 Å
Er ×4; neighbours 18 Ni at 2.83–3.25 Å, 2 Er at 3.47–3.63 Å
Ni ×2; neighbours 6 Ni at 2.48 Å, 6 Er at 2.91 Å
Ni ×6; neighbours 8 Ni at 2.43–2.45 Å, 4 Er at 3.05 Å
Ni ×12; neighbours 7 Ni at 2.42–2.48 Å, 5 Er at 2.79–3.25 Å
Ni ×4; neighbours 9 Ni at 2.43–2.83 Å, 3 Er at 2.83 Å
Ni ×4; neighbours 9 Ni at 2.42–2.83 Å, 3 Er at 2.83 Å
Volume 124.1 Å³ per formula unit, formation energy -3.47 eV per formula unit
Same arrangement of atoms: Nd2Co7, Sm2Co7, Tb2Ni7, La2Rh7

---

### Na4MgCo2O6
Space group P1 (No. 1), 13 atoms in the conventional cell
Cell: a = 5.531 Å, b = 6.085 Å, c = 6.571 Å, α = 64.92 °, β = 72.66 °, γ = 67.30 °
Na ×1; neighbours 5 O at 2.36–2.56 Å
Na ×1; neighbours 4 O at 2.19–2.33 Å
Na ×1; neighbours 5 O at 2.29–2.82 Å
Na ×1; neighbours 5 O at 2.27–2.59 Å
Mg ×1; neighbours 5 O at 1.97–2.28 Å
Co ×1; neighbours 3 O at 1.77–1.80 Å
Co ×1; neighbours 3 O at 1.74–1.78 Å
O ×1; neighbours 1 Co at 1.78 Å, 1 Mg at 2.01 Å, 3 Na at 2.45–2.59 Å
O ×1; neighbours 1 Co at 1.80 Å, 1 Mg at 1.97 Å, 3 Na at 2.27–2.50 Å
O ×1; neighbours 1 Co at 1.77 Å, 1 Mg at 2.28 Å, 3 Na at 2.28–2.44 Å
O ×1; neighbours 1 Co at 1.76 Å, 1 Mg at 2.06 Å, 2 Na at 2.19–2.50 Å
O ×1; neighbours 1 Co at 1.78 Å, 1 Mg at 2.13 Å, 4 Na at 2.32–2.82 Å
O ×1; neighbours 1 Co at 1.74 Å, 4 Na at 2.29–2.56 Å
Volume 182.4 Å³ per formula unit, formation energy -20.58 eV per formula unit

---

### NdAgSi2
Space group Cmcm (No. 63), 16 atoms in the conventional cell
Cell: a = 4.182 Å, b = 17.423 Å, c = 4.199 Å
Nd ×4; neighbours 10 Si at 3.08–3.18 Å, 4 Ag at 3.37–3.40 Å, 6 Nd at 3.99–4.20 Å
Si ×4; neighbours 3 Si at 2.30–2.38 Å, 6 Nd at 3.08–3.17 Å
Si ×4; neighbours 1 Si at 2.30 Å, 4 Ag at 2.56–2.59 Å, 4 Nd at 3.18 Å
Ag ×4; neighbours 4 Si at 2.56–2.59 Å, 4 Ag at 2.96 Å, 4 Nd at 3.37–3.40 Å
Volume 76.5 Å³ per formula unit, formation energy -2.18 eV per formula unit

---

### Li4Cr3V3Te2O16
Space group P1 (No. 1), 28 atoms in the conventional cell
Cell: a = 5.809 Å, b = 5.829 Å, c = 9.925 Å, α = 89.95 °, β = 89.88 °, γ = 62.17 °
Li ×1; neighbours 4 O at 1.96–2.06 Å
Li ×1; neighbours 4 O at 1.79–1.95 Å
Li ×1; neighbours 4 O at 1.78–1.95 Å
Li ×1; neighbours 4 O at 1.94–2.08 Å
V ×1; neighbours 6 O at 1.85–2.13 Å
V ×1; neighbours 6 O at 1.83–2.11 Å, 1 V at 2.87 Å
V ×1; neighbours 6 O at 1.95–2.10 Å, 1 V at 2.87 Å
Cr ×1; neighbours 6 O at 1.95–2.05 Å
Cr ×1; neighbours 6 O at 1.95–2.12 Å
Cr ×1; neighbours 6 O at 1.94–2.11 Å
Te ×1; neighbours 6 O at 1.97–2.43 Å
Te ×1; neighbours 6 O at 1.96–2.40 Å
O ×1; neighbours 1 Li at 1.95 Å, 1 Te at 1.97 Å, 1 Cr at 2.11 Å, 1 V at 2.11 Å
O ×1; neighbours 1 Li at 2.01 Å, 1 Te at 2.02 Å, 2 Cr at 2.05 Å
O ×1; neighbours 1 V at 1.96 Å, 2 Cr at 1.96–1.99 Å, 1 Li at 2.06 Å
O ×1; neighbours 1 Li at 1.78 Å, 2 Cr at 1.95 Å, 1 V at 2.03 Å
O ×1; neighbours 1 Li at 1.79 Å, 2 V at 1.95–2.02 Å, 1 Cr at 1.96 Å
O ×1; neighbours 1 Li at 1.93 Å, 1 Te at 1.97 Å, 1 Cr at 2.05 Å, 1 V at 2.06 Å
O ×1; neighbours 1 V at 1.85 Å, 1 Li at 1.97 Å, 1 Cr at 2.00 Å, 1 Te at 2.43 Å
O ×1; neighbours 1 V at 1.91 Å, 1 Li at 1.94 Å, 1 Cr at 1.95 Å, 1 Te at 2.36 Å
O ×1; neighbours 1 Li at 1.93 Å, 2 Cr at 1.99–2.04 Å, 1 Te at 2.00 Å
O ×1; neighbours 2 V at 1.83–1.97 Å, 1 Li at 1.90 Å, 1 Te at 2.37 Å
O ×1; neighbours 1 V at 1.90 Å, 1 Cr at 1.94 Å, 1 Li at 1.96 Å, 1 Te at 2.40 Å
O ×1; neighbours 1 Li at 1.99 Å, 1 Te at 2.01 Å, 1 Cr at 2.04 Å, 1 V at 2.10 Å
O ×1; neighbours 1 Cr at 1.96 Å, 2 V at 1.98 Å, 1 Li at 2.08 Å
O ×1; neighbours 1 V at 1.86 Å, 1 Li at 1.90 Å, 1 Cr at 1.95 Å, 1 Te at 2.36 Å
O ×1; neighbours 2 V at 1.88–1.98 Å, 1 Li at 1.98 Å, 1 Te at 2.39 Å
O ×1; neighbours 1 Li at 1.95 Å, 1 Te at 1.96 Å, 1 Cr at 2.12 Å, 1 V at 2.13 Å
Volume 297.2 Å³ per formula unit, formation energy -59.70 eV per formula unit

---

### Na2ZnS2
Space group Pbca (No. 61), 40 atoms in the conventional cell
Cell: a = 6.757 Å, b = 18.513 Å, c = 6.967 Å
Na ×8; neighbours 6 S at 2.72–3.31 Å
Na ×8; neighbours 4 S at 2.69–3.10 Å
Zn ×8; neighbours 4 S at 2.25–2.60 Å
S ×8; neighbours 3 Zn at 2.33–2.60 Å, 5 Na at 2.77–3.31 Å
S ×8; neighbours 1 Zn at 2.25 Å, 5 Na at 2.69–2.83 Å
Volume 108.9 Å³ per formula unit, formation energy -5.84 eV per formula unit

---

### NaGd3Ti2Sb2O14
Space group C2/m (No. 12), 44 atoms in the conventional cell
Cell: a = 12.400 Å, b = 7.295 Å, c = 7.155 Å, β = 124.52 °
Na ×2; neighbours 8 O at 2.26–2.63 Å
Gd ×2; neighbours 8 O at 2.19–2.54 Å
Gd ×4; neighbours 8 O at 2.20–2.58 Å
Ti ×2; neighbours 6 O at 1.92–1.96 Å
Ti ×2; neighbours 6 O at 1.94–1.96 Å
Sb ×4; neighbours 6 O at 1.95–1.99 Å
O ×4; neighbours 3 Gd at 2.19 Å, 1 Na at 2.26 Å
O ×4; neighbours 2 Ti at 1.92–1.94 Å, 2 Gd at 2.58 Å
O ×4; neighbours 2 Sb at 1.99 Å, 1 Gd at 2.47 Å, 1 Na at 2.56 Å
O ×8; neighbours 1 Ti at 1.96 Å, 1 Sb at 1.96 Å, 2 Gd at 2.53 Å
O ×8; neighbours 1 Sb at 1.95 Å, 1 Ti at 1.96 Å, 1 Gd at 2.48 Å, 1 Na at 2.63 Å
Volume 266.6 Å³ per formula unit, formation energy -65.74 eV per formula unit

Ag2X4Se7 (Pc), X = La, Pr, Nd and Sm (±0.7 kcal/mol per atom)

compound: Ag2La4Se7, Ag2Pr4Se7, Ag2Nd4Se7, Ag2Sm4Se7
a (Å): 7.494, 7.377, 7.342, 7.286
b (Å): 12.517, 12.405, 12.381, 12.393
c (Å): 7.906, 7.772, 7.740, 7.689
β (°): 109.0, 109.0, 109.1, 109.2
X–Se distance (Å): 2.89, 2.84, 2.83, 2.80
energy of formation (kcal/mol): −518, −498, −497, −488

Lowest-energy products of mixtures of solids, 0 K

Ag2Se + HfSe2: no products of lower energy found
CaCl2 + Pa: no products of lower energy found
6 HF + 2 Ho -> 3 H2 + 2 HoF3   −361 ± 17 kcal/mol

Ag2Se + CaSe: no products of lower energy found
As2S3 + 2 In → 2 As + In2S3   -270 ± 20 kJ/mol
CdTe + ZrTe2: no products of lower energy found
5 HgCl2 + RbCl → RbHg5Cl11   -28 ± 12 kJ/mol
CdS + Cs2S: no products of lower energy found
Cs2O + Ba → 2 Cs + BaO   -214 ± 8 kJ/mol
Au2O3 + Dy2O3: no products of lower energy found
InBr3 + Pm → In + PmBr3   -415 ± 10 kJ/mol

Ag2Se + Eu ⟶ 2 Ag + EuSe   -99 ± 4 kcal/mol
NaCl + BiCl3: no products of lower energy found
3 SiTe2 + 4 Tb ⟶ 3 Si + 2 Tb2Te3   -382 ± 11 kcal/mol
Sm2Te3 + Er ⟶ ErTe + 2 SmTe   -50 ± 5 kcal/mol
PI3 + KI: no products of lower energy found
WO3 + 3 Ca ⟶ W + 3 CaO   -252 ± 3 kcal/mol
PdF2 + TlF3: no products of lower energy found
NdBr3 + SrBr2: no products of lower energy found
Bi2Se3 + 2 Sm ⟶ 2 Bi + Sm2Se3   -216 ± 6 kcal/mol
3 AsCl5 + 5 La ⟶ 3 As + 5 LaCl3   -1040 ± 10 kcal/mol

Solid-state reactions, energies at 0 K

9 Ag2Se + Ga2Se3 = 2 Ag9GaSe6   -34 ± 90 kJ/mol
V2O5 + 3 SeO2 = V2Se3O11   -41 ± 50 kJ/mol
BaTe + Er2Te3 = BaEr2Te4   -33 ± 20 kJ/mol
3 WO3 + In2O3 = In2W3O12   55 ± 30 kJ/mol
Li3N + P3N5 = 3 LiPN2   -636 ± 40 kJ/mol
WO3 + Ce2O3 = Ce2WO6   -173 ± 14 kJ/mol

Ag3Si polymorphs (±3 kJ/mol)

A) P-6m2, 65.2 Å³ per formula unit, relative energy 0.0 kJ/mol; a = 2.871 Å, c = 9.132 Å
   Si (0.333, 0.667, 0.000): 6 Ag at 2.76 Å
   Ag (0.333, 0.667, 0.500): 12 Ag at 2.87 Å
   Ag (0.667, 0.333, 0.241): 3 Si at 2.76 Å, 9 Ag at 2.87 Å
B) P6_3/mmc, 65.0 Å³ per formula unit, relative energy 4.9 kJ/mol; a = 5.733 Å, c = 4.568 Å
   Si (0.667, 0.333, 0.250): 12 Ag at 2.81–2.87 Å
   Ag (0.338, 0.169, 0.750): 4 Si at 2.81–2.87 Å, 8 Ag at 2.83–2.90 Å

AgSi3 polymorphs (±7 meV/atom)

A) Cmcm, 70.1 Å³ per formula unit, energy above the lowest 0 meV/atom
   Si: 4 Si at 2.40–2.45 Å, 2 Ag at 2.73 Å
   Si: 4 Si at 2.39–2.40 Å
   Ag: 2 Ag at 2.67 Å, 4 Si at 2.73 Å

B) I4/mmm, 63.6 Å³ per formula unit, energy above the lowest 332 meV/atom
   Si: 4 Ag at 2.78 Å
   Si: 4 Ag at 2.92 Å
   Ag: 12 Si at 2.78–2.92 Å

C) P-1, 68.0 Å³ per formula unit, energy above the lowest 97 meV/atom
   Si: 3 Si at 2.37–2.44 Å, 3 Ag at 2.52–2.98 Å
   Si: 5 Si at 2.37–2.62 Å, 1 Ag at 2.76 Å
   Si: 4 Si at 2.39–2.62 Å, 3 Ag at 2.74–3.03 Å
   Ag: 7 Si at 2.52–3.03 Å, 2 Ag at 2.81–3.58 Å

Ag10Si4O13 polymorphs (±4 kcal/mol)

1) P-1, 381.0 Å³ per formula unit, energy above the lowest 174.3 kcal/mol
   Si: 3 to 4 O at 1.58–1.71 Å
   Ag: 1 to 4 O at 2.10–2.74 Å, 0 to 1 Ag at 2.63 Å
   O: 0 to 2 Si at 1.58–1.71 Å, 0 to 4 Ag at 2.10–2.74 Å, 0 to 1 O at 1.48 Å
2) P-1, 361.1 Å³ per formula unit, energy above the lowest 0.0 kcal/mol
   Si: 4 O at 1.60–1.67 Å
   Ag: 2 to 5 O at 2.15–2.73 Å
   O: 1 to 2 Si at 1.60–1.67 Å, 1 to 4 Ag at 2.15–2.73 Å

Crystal structure (±0.03 eV/atom)

Ag8SiS6
Space group Pna2_1 (No. 33), 60 atoms in the conventional cell
Cell: a = 14.954 Å, b = 7.391 Å, c = 10.446 Å
Si ×4 at 0.8761 0.7735 0.0314
Ag ×4 at 0.4333 0.5680 0.3667
Ag ×4 at 0.2593 0.6291 0.4785
Ag ×4 at 0.5604 0.7736 0.5413
Ag ×4 at 0.9140 0.9066 0.6825
Ag ×4 at 0.7217 0.0002 0.8015
Ag ×4 at 0.7721 0.6250 0.6976
Ag ×4 at 0.5141 0.9892 0.7739
Ag ×4 at 0.8678 0.2547 0.5086
S ×4 at 0.6225 0.5042 0.4093
S ×4 at 0.5070 0.2745 0.6475
S ×4 at 0.7365 0.2741 0.6542
S ×4 at 0.8861 0.6730 0.5143
S ×4 at 0.6197 0.7291 0.7710
S ×4 at 0.8715 0.5407 0.9097
Volume 288.6 Å³ per formula unit, formation energy -0.297 eV/atom